## Relaxed crystal structures (computed, ±0.05 eV per atom)

### TmCu2Ga
Space group Fm-3m (No. 225), 16 atoms in the conventional cell
Cell: a = 6.324 Å
Tm ×4 at 0.0000 0.5000 0.0000; neighbours 8 Cu at 2.74 Å, 6 Ga at 3.16 Å, 12 Tm at 4.47 Å
Ga ×4 at 0.0000 0.0000 0.0000; neighbours 8 Cu at 2.74 Å, 6 Tm at 3.16 Å
Cu ×8 at 0.7500 0.2500 0.7500; neighbours 4 Ga at 2.74 Å, 4 Tm at 2.74 Å, 6 Cu at 3.16 Å
Volume 63.2 Å³ per formula unit, formation energy -1.60 eV per formula unit
Same arrangement of atoms: MgLuRh2, YbGdRh2, HoPuOs2, LuPaRe2

---

### MnSnO3
Space group R-3 (No. 148), 30 atoms in the conventional cell
Cell: a = 5.342 Å, c = 14.398 Å
Mn ×6 at 0.0000 0.0000 0.6379; neighbours 6 O at 2.12–2.32 Å
Sn ×6 at 0.3333 0.6667 0.5158; neighbours 6 O at 2.03–2.11 Å
O ×18 at 0.6491 0.0249 0.5794; neighbours 2 Sn at 2.03–2.11 Å, 2 Mn at 2.12–2.32 Å
Volume 59.3 Å³ per formula unit, formation energy -10.20 eV per formula unit
Same arrangement of atoms: CaZrO3, MnZrO3, MgCeS3, LiNbO3